# Crystal structures (computed, ±1.2 kcal/mol per atom)

### Zn3Ti4SnO12
Space group Im-3 (No. 204), 40 atoms in the conventional cell
Cell: a = 7.454 Å
Ti ×8 at 0.7500 0.2500 0.2500; neighbours 6 O at 1.96 Å
Zn ×6 at 0.5000 0.0000 0.5000; neighbours 4 O at 2.03 Å
Sn ×2 at 0.5000 0.5000 0.5000; neighbours 12 O at 2.66 Å
O ×24 at 0.3117 0.5000 0.8026; neighbours 2 Ti at 1.96 Å, 1 Zn at 2.03 Å, 1 Sn at 2.66 Å
Volume 207.1 Å³ per formula unit, formation energy -1190 kcal/mol

### Zn2MoWO6
Space group P1 (No. 1), 10 atoms in the conventional cell
Cell: a = 4.901 Å, b = 4.997 Å, c = 5.464 Å, α = 72.65 °, β = 75.39 °, γ = 77.58 °
Zn ×1 at 0.9979 0.7433 0.5509; neighbours 5 O at 1.86–2.18 Å
Zn ×1 at 0.4069 0.1648 0.4490; neighbours 5 O at 1.93–2.17 Å
Mo ×1 at 0.5176 0.8089 0.0295; neighbours 5 O at 1.91–2.08 Å, 1 W at 2.43 Å
W ×1 at 0.8975 0.0753 0.9754; neighbours 6 O at 1.94–2.15 Å, 1 Mo at 2.43 Å
O ×1 at 0.1945 0.0132 0.2243; neighbours 1 Mo at 1.95 Å, 2 Zn at 2.05–2.17 Å, 1 W at 2.15 Å
O ×1 at 0.6910 0.0455 0.7078; neighbours 1 Mo at 1.91 Å, 1 W at 2.03 Å, 2 Zn at 2.10 Å
O ×1 at 0.0994 0.3538 0.6668; neighbours 2 Zn at 1.86–1.93 Å, 1 W at 2.03 Å
O ×1 at 0.2034 0.8108 0.8331; neighbours 1 W at 1.94 Å, 1 Mo at 2.08 Å, 1 Zn at 2.18 Å
O ×1 at 0.6515 0.4050 0.1039; neighbours 1 Mo at 1.94 Å, 1 W at 2.02 Å, 1 Zn at 2.14 Å
O ×1 at 0.7066 0.8396 0.3157; neighbours 1 W at 2.00 Å, 2 Zn at 2.05–2.11 Å, 1 Mo at 2.06 Å
Volume 122.2 Å³ per formula unit, formation energy -394 kcal/mol

### Ca10P6SO24
Space group P2_1/c (No. 14), 82 atoms in the conventional cell
Cell: a = 9.497 Å, b = 6.757 Å, c = 18.914 Å, β = 119.75 °
Ca ×4 at 0.7473 0.2524 0.5009; neighbours 6 O at 2.29–2.78 Å, 1 S at 2.93 Å
Ca ×4 at 0.9936 0.2435 0.8724; neighbours 6 O at 2.27–2.82 Å, 1 S at 2.90 Å
Ca ×4 at 0.6809 0.0110 0.6725; neighbours 9 O at 2.33–3.14 Å
Ca ×4 at 0.6522 0.5064 0.6591; neighbours 9 O at 2.35–3.12 Å
Ca ×4 at 0.7454 0.7667 0.8742; neighbours 6 O at 2.30–2.75 Å, 1 S at 2.88 Å
P ×4 at 0.9680 0.7520 0.7987; neighbours 4 O at 1.53–1.55 Å
P ×4 at 0.6262 0.7547 0.5133; neighbours 4 O at 1.53 Å
P ×4 at 0.6000 0.2605 0.8154; neighbours 4 O at 1.53 Å
S ×2 at 0.0000 0.0000 0.0000; neighbours 6 Ca at 2.88–2.93 Å
O ×4 at 0.7624 0.9082 0.5369; neighbours 1 P at 1.54 Å, 3 Ca at 2.37–3.10 Å
O ×4 at 0.8478 0.2570 0.6664; neighbours 1 P at 1.53 Å, 3 Ca at 2.34–2.78 Å
O ×4 at 0.8769 0.7272 0.7051; neighbours 1 P at 1.55 Å, 3 Ca at 2.34–2.53 Å
O ×4 at 0.7039 0.5514 0.5441; neighbours 1 P at 1.53 Å, 3 Ca at 2.29–2.82 Å
O ×4 at 0.9011 0.9441 0.8133; neighbours 1 P at 1.53 Å, 3 Ca at 2.27–2.58 Å
O ×4 at 0.9237 0.5837 0.8387; neighbours 1 P at 1.54 Å, 3 Ca at 2.39–3.12 Å
O ×4 at 0.5334 0.8000 0.5592; neighbours 1 P at 1.54 Å, 3 Ca at 2.35–2.58 Å
O ×4 at 0.6697 0.2555 0.7577; neighbours 1 P at 1.53 Å, 3 Ca at 2.35–2.75 Å
O ×4 at 0.4866 0.2449 0.5793; neighbours 1 P at 1.53 Å, 3 Ca at 2.35–2.75 Å
O ×4 at 0.5859 0.7852 0.7325; neighbours 1 P at 1.54 Å, 3 Ca at 2.33–2.60 Å
O ×4 at 0.6825 0.4276 0.8774; neighbours 1 P at 1.53 Å, 3 Ca at 2.38–3.14 Å
O ×4 at 0.6270 0.0695 0.8646; neighbours 1 P at 1.54 Å, 3 Ca at 2.30–2.55 Å
Volume 526.9 Å³ per formula unit, formation energy -3061 kcal/mol

### TiH2N2OF4
Space group P1 (No. 1), 40 atoms in the conventional cell
Cell: a = 6.533 Å, b = 7.658 Å, c = 10.572 Å, α = 90.99 °, β = 93.23 °, γ = 90.14 °
Ti ×1 at 0.9872 0.5358 0.9935; neighbours 2 O at 1.81–2.08 Å, 4 F at 1.82–1.92 Å
Ti ×1 at 0.9883 0.9993 0.9920; neighbours 2 O at 1.81–2.08 Å, 4 F at 1.82–1.92 Å
Ti ×1 at 0.5445 0.0032 0.4705; neighbours 5 F at 1.73–1.94 Å
Ti ×1 at 0.5443 0.5032 0.4714; neighbours 5 F at 1.73–1.94 Å
H ×1 at 0.5589 0.6596 0.0877; neighbours 1 N at 1.03 Å
H ×1 at 0.4099 0.1574 0.9397; neighbours 1 N at 1.03 Å
H ×1 at 0.4074 0.3763 0.9410; neighbours 1 N at 1.03 Å
H ×1 at 0.3621 0.7841 0.1329; neighbours 1 N at 1.02 Å
H ×1 at 0.5670 0.8759 0.0723; neighbours 1 N at 1.03 Å
H ×1 at 0.5580 0.2695 0.0478; neighbours 1 N at 1.02 Å
H ×1 at 0.3988 0.7549 0.9815; neighbours 1 N at 1.02 Å
H ×1 at 0.6195 0.2690 0.9008; neighbours 1 N at 1.02 Å
N ×1 at 0.4715 0.7685 0.0690; neighbours 4 H at 1.02 Å
N ×1 at 0.4974 0.2680 0.9570; neighbours 4 H at 1.02 Å
N ×1 at 0.1128 0.7379 0.3733; neighbours 1 O at 1.15 Å
N ×1 at 0.9616 0.2610 0.7130; neighbours 1 O at 1.07 Å
N ×1 at 0.5643 0.7642 0.7732
N ×1 at 0.1040 0.2743 0.3381; neighbours 1 N at 1.10 Å
N ×1 at 0.0548 0.7584 0.6807
N ×1 at 0.9387 0.2651 0.3137; neighbours 1 N at 1.10 Å
O ×1 at 0.9439 0.7669 0.9707; neighbours 2 Ti at 1.81 Å
O ×1 at 0.0315 0.2681 0.0042; neighbours 2 Ti at 2.08 Å
O ×1 at 0.9403 0.7513 0.3484; neighbours 1 N at 1.15 Å
O ×1 at 0.1242 0.2621 0.7320; neighbours 1 N at 1.07 Å
F ×1 at 0.5086 0.5377 0.3101; neighbours 1 Ti at 1.73 Å
F ×1 at 0.7929 0.0254 0.5403; neighbours 1 Ti at 1.75 Å
F ×1 at 0.7940 0.4856 0.5392; neighbours 1 Ti at 1.75 Å
F ×1 at 0.5488 0.7542 0.5018; neighbours 2 Ti at 1.94 Å
F ×1 at 0.7508 0.5065 0.0834; neighbours 1 Ti at 1.87 Å
F ×1 at 0.2267 0.9985 0.8963; neighbours 1 Ti at 1.90 Å
F ×1 at 0.2263 0.5338 0.8972; neighbours 1 Ti at 1.91 Å
F ×1 at 0.7485 0.0326 0.0790; neighbours 1 Ti at 1.88 Å
F ×1 at 0.8370 0.4493 0.8446; neighbours 1 Ti at 1.92 Å
F ×1 at 0.1517 0.9946 0.1376; neighbours 1 Ti at 1.82 Å
F ×1 at 0.1525 0.5479 0.1381; neighbours 1 Ti at 1.82 Å
F ×1 at 0.8391 0.0782 0.8425; neighbours 1 Ti at 1.92 Å
F ×1 at 0.3329 0.0313 0.5634; neighbours 1 Ti at 1.75 Å
F ×1 at 0.5431 0.2523 0.4427; neighbours 2 Ti at 1.93 Å
F ×1 at 0.5154 0.9609 0.3089; neighbours 1 Ti at 1.73 Å
F ×1 at 0.3410 0.4772 0.5707; neighbours 1 Ti at 1.75 Å
Volume 132.0 Å³ per formula unit, formation energy -368 kcal/mol


# Crystal structure (±0.7 kcal/mol per atom)

### Sr2CuGe2O7
Space group P-42_1m (No. 113), 24 atoms in the conventional cell
Cell: a = 8.247 Å, c = 5.198 Å
Sr ×4 at 0.1652 0.6652 0.4913; neighbours 8 O at 2.59–2.93 Å
Cu ×2 at 0.5000 0.5000 0.0000; neighbours 4 O at 1.92 Å
Ge ×4 at 0.3594 0.8594 0.0363; neighbours 4 O at 1.72–1.79 Å
O ×8 at 0.1811 0.9155 0.1908; neighbours 1 Ge at 1.74 Å, 1 Cu at 1.92 Å, 2 Sr at 2.59–2.93 Å
O ×4 at 0.3651 0.8651 0.7063; neighbours 1 Ge at 1.72 Å, 3 Sr at 2.59–2.69 Å
O ×2 at 0.5000 0.0000 0.1737; neighbours 2 Ge at 1.79 Å, 2 Sr at 2.60 Å
Volume 176.8 Å³ per formula unit, formation energy -645 kcal/mol
Same arrangement of atoms: Ba2CuSi2O7, Be2Lu2SiO7, Sr2CuSi2O7, Be2Er2SiO7